## Relaxed crystal structures (computed, from a machine-learned potential, ±0.07 eV per atom)

### U5Ge4
Space group P6_3/mcm (No. 193), 18 atoms in the conventional cell
Cell: a = 8.710 Å, c = 5.847 Å
U ×4 at 0.6667 0.3333 0.5000; neighbours 8 U at 2.92–3.47 Å, 6 Ge at 3.10 Å
U ×6 at 0.0000 0.7173 0.7500; neighbours 7 Ge at 2.86–3.04 Å, 12 U at 3.47–4.78 Å
Ge ×6 at 0.0000 0.3773 0.7500; neighbours 9 U at 2.96–3.10 Å
Ge ×2 at 0.0000 0.0000 0.5000; neighbours 6 U at 2.86 Å
Volume 192.0 Å³ per formula unit, formation energy -4.18 eV per formula unit

### SmBi2Se4
Space group Pnma (No. 62), 28 atoms in the conventional cell
Cell: a = 11.389 Å, b = 4.387 Å, c = 16.354 Å
Sm ×4 at 0.3326 0.2500 0.6713; neighbours 6 Se at 2.87–2.97 Å
Bi ×4 at 0.1715 0.2500 0.9566; neighbours 6 Se at 2.81–3.28 Å
Bi ×4 at 0.4636 0.2500 0.1091; neighbours 6 Se at 2.70–3.39 Å
Se ×4 at 0.4016 0.2500 0.8402; neighbours 3 Bi at 2.80–3.24 Å, 1 Sm at 2.87 Å
Se ×4 at 0.3107 0.2500 0.2354; neighbours 1 Bi at 2.70 Å, 2 Sm at 2.93 Å
Se ×4 at 0.0286 0.2500 0.0964; neighbours 3 Bi at 2.81–3.28 Å, 2 Sm at 2.97 Å
Se ×4 at 0.1954 0.2500 0.5208; neighbours 5 Bi at 2.87–3.39 Å, 1 Sm at 2.91 Å
Volume 204.3 Å³ per formula unit, formation energy -5.97 eV per formula unit

### NaHfGeP3O12
Space group P3 (No. 143), 108 atoms in the conventional cell
Cell: a = 8.390 Å, c = 22.058 Å
Na ×1 at 0.6667 0.3333 0.5061; neighbours 6 O at 2.36–2.42 Å
Na ×1 at 0.6667 0.3333 0.0048; neighbours 6 O at 2.56–2.61 Å
Na ×1 at 0.3333 0.6667 0.8253; neighbours 6 O at 2.48–2.57 Å
Na ×1 at 0.3333 0.6667 0.3360; neighbours 6 O at 2.38–2.58 Å
Na ×1 at 0.0000 0.0000 0.1729; neighbours 6 O at 2.43–2.64 Å
Na ×1 at 0.0000 0.0000 0.6608; neighbours 6 O at 2.41 Å
Hf ×1 at 0.6667 0.3333 0.3672; neighbours 6 O at 2.00–2.06 Å
Hf ×1 at 0.6667 0.3333 0.8504; neighbours 6 O at 2.03–2.08 Å
Hf ×1 at 0.3333 0.6667 0.1899; neighbours 6 O at 2.03–2.04 Å
Hf ×1 at 0.3333 0.6667 0.9794; neighbours 6 O at 2.05–2.08 Å
Hf ×1 at 0.0000 0.0000 0.0223; neighbours 6 O at 2.02–2.07 Å
Hf ×1 at 0.0000 0.0000 0.8043; neighbours 6 O at 2.03–2.07 Å
Ge ×1 at 0.6667 0.3333 0.6413; neighbours 6 O at 1.84–1.90 Å
Ge ×1 at 0.6667 0.3333 0.1571; neighbours 6 O at 1.86 Å
Ge ×1 at 0.3333 0.6667 0.6767; neighbours 6 O at 1.85–1.87 Å
Ge ×1 at 0.3333 0.6667 0.4776; neighbours 6 O at 1.87 Å
Ge ×1 at 0.0000 0.0000 0.5243; neighbours 6 O at 1.81–1.88 Å
Ge ×1 at 0.0000 0.0000 0.3179; neighbours 6 O at 1.85–1.88 Å
P ×3 at 0.9431 0.3172 0.2566; neighbours 4 O at 1.51–1.53 Å
P ×3 at 0.9614 0.6149 0.7383; neighbours 4 O at 1.52 Å
P ×3 at 0.6196 0.6651 0.5793; neighbours 4 O at 1.53 Å
P ×3 at 0.6243 0.9744 0.0886; neighbours 4 O at 1.52 Å
P ×3 at 0.2933 0.9969 0.9131; neighbours 4 O at 1.52 Å
P ×3 at 0.2714 0.2877 0.4226; neighbours 4 O at 1.51–1.53 Å
O ×3 at 0.8672 0.3420 0.3157; neighbours 1 P at 1.51 Å, 1 Hf at 2.00 Å
O ×3 at 0.8795 0.5117 0.7974; neighbours 1 P at 1.53 Å, 1 Hf at 2.03 Å
O ×3 at 0.4636 0.2882 0.6859; neighbours 1 P at 1.53 Å, 1 Ge at 1.84 Å
O ×3 at 0.4564 0.1933 0.2037; neighbours 1 P at 1.53 Å, 1 Ge at 1.86 Å
O ×3 at 0.5418 0.7226 0.6321; neighbours 1 P at 1.53 Å, 1 Ge at 1.85 Å
O ×3 at 0.5580 0.8339 0.1396; neighbours 1 P at 1.52 Å, 1 Hf at 2.03 Å
O ×3 at 0.1129 0.6276 0.0307; neighbours 1 P at 1.53 Å, 1 Hf at 2.05 Å
O ×3 at 0.1300 0.4932 0.5216; neighbours 1 P at 1.53 Å, 1 Ge at 1.87 Å
O ×3 at 0.1798 0.9698 0.9697; neighbours 1 P at 1.52 Å, 1 Hf at 2.02 Å
O ×3 at 0.1723 0.1887 0.4795; neighbours 1 P at 1.51 Å, 1 Ge at 1.81 Å
O ×3 at 0.8029 0.9743 0.3636; neighbours 1 P at 1.53 Å, 1 Ge at 1.85 Å
O ×3 at 0.7842 0.8200 0.8556; neighbours 1 P at 1.52 Å, 1 Hf at 2.03 Å
O ×3 at 0.6974 0.1575 0.4246; neighbours 1 P at 1.53 Å, 1 Hf at 2.06 Å, 1 Na at 2.42 Å
O ×3 at 0.7359 0.5434 0.9128; neighbours 1 P at 1.52 Å, 1 Hf at 2.08 Å, 1 Na at 2.56 Å
O ×3 at 0.6161 0.4816 0.5886; neighbours 1 P at 1.54 Å, 1 Ge at 1.90 Å, 1 Na at 2.36 Å
O ×3 at 0.5952 0.1362 0.1032; neighbours 1 P at 1.53 Å, 1 Ge at 1.88 Å, 1 Na at 2.61 Å
O ×3 at 0.3954 0.5320 0.7293; neighbours 1 P at 1.53 Å, 1 Ge at 1.87 Å, 1 Na at 2.57 Å
O ×3 at 0.3781 0.8798 0.2456; neighbours 1 P at 1.52 Å, 1 Hf at 2.04 Å, 1 Na at 2.58 Å
O ×3 at 0.3613 0.8595 0.9145; neighbours 1 P at 1.52 Å, 1 Hf at 2.08 Å, 1 Na at 2.48 Å
O ×3 at 0.2956 0.4808 0.4222; neighbours 1 P at 1.53 Å, 1 Ge at 1.88 Å, 1 Na at 2.38 Å
O ×3 at 0.9591 0.7875 0.0793; neighbours 1 P at 1.53 Å, 1 Hf at 2.07 Å, 1 Na at 2.64 Å
O ×3 at 0.9963 0.1776 0.5752; neighbours 1 P at 1.54 Å, 1 Ge at 1.88 Å, 1 Na at 2.41 Å
O ×3 at 0.9859 0.1614 0.2622; neighbours 1 P at 1.52 Å, 1 Ge at 1.88 Å, 1 Na at 2.43 Å
O ×3 at 0.0066 0.8141 0.7441; neighbours 1 P at 1.52 Å, 1 Hf at 2.07 Å, 1 Na at 2.43 Å
Volume 224.1 Å³ per formula unit, formation energy -48.69 eV per formula unit

### GdCo2Ge2
Space group I4/mmm (No. 139), 10 atoms in the conventional cell
Cell: a = 3.960 Å, c = 10.122 Å
Gd ×2 at 0.0000 0.0000 0.0000; neighbours 10 Ge at 3.08–3.77 Å, 8 Co at 3.21 Å, 4 Gd at 3.96 Å
Co ×4 at 0.0000 0.5000 0.7500; neighbours 4 Ge at 2.34 Å, 4 Co at 2.80 Å, 4 Gd at 3.21 Å
Ge ×4 at 0.5000 0.5000 0.8727; neighbours 4 Co at 2.34 Å, 1 Ge at 2.58 Å, 5 Gd at 3.08–3.77 Å
Volume 79.4 Å³ per formula unit, formation energy -3.44 eV per formula unit

### Ba3CrF12
Space group P1 (No. 1), 16 atoms in the conventional cell
Cell: a = 5.291 Å, b = 7.567 Å, c = 7.569 Å, α = 104.36 °, β = 110.37 °, γ = 110.35 °
Ba ×1 at 0.7882 0.4761 0.1121; neighbours 12 F at 2.53–3.03 Å
Ba ×1 at 0.7810 0.0255 0.4818; neighbours 12 F at 2.57–3.39 Å
Ba ×1 at 0.1995 0.6684 0.7239; neighbours 11 F at 2.54–3.09 Å
Cr ×1 at 0.0088 0.9932 0.0220; neighbours 6 F at 1.72–1.89 Å
F ×1 at 0.1282 0.8321 0.4668; neighbours 4 Ba at 2.54–3.20 Å
F ×1 at 0.8670 0.3379 0.3880; neighbours 3 Ba at 2.53–2.57 Å
F ×1 at 0.3627 0.3612 0.7134; neighbours 3 Ba at 2.74–2.76 Å
F ×1 at 0.4462 0.6108 0.3183; neighbours 3 Ba at 2.68–3.03 Å
F ×1 at 0.2535 0.4892 0.0269; neighbours 3 Ba at 2.72–2.92 Å
F ×1 at 0.7106 0.3538 0.7092; neighbours 3 Ba at 2.78–2.87 Å
F ×1 at 0.7245 0.8526 0.0973; neighbours 1 Cr at 1.87 Å, 3 Ba at 2.74–3.01 Å
F ×1 at 0.7696 0.0959 0.9096; neighbours 1 Cr at 1.79 Å, 3 Ba at 2.85–3.17 Å
F ×1 at 0.2673 0.1006 0.9212; neighbours 1 Cr at 1.84 Å, 3 Ba at 2.74–3.18 Å
F ×1 at 0.1940 0.8393 0.0878; neighbours 1 Cr at 1.82 Å, 3 Ba at 2.75–2.99 Å
F ×1 at 0.2311 0.1914 0.2672; neighbours 1 Cr at 1.72 Å, 1 Ba at 3.39 Å
F ×1 at 0.7679 0.7720 0.7545; neighbours 1 Cr at 1.89 Å, 3 Ba at 2.72–3.15 Å
Volume 241.8 Å³ per formula unit, formation energy -49.24 eV per formula unit

### SrMg14Nb
Space group Amm2 (No. 38), 32 atoms in the conventional cell
Cell: a = 10.347 Å, b = 6.506 Å, c = 11.256 Å
Sr ×2 at 0.0000 0.5000 0.8165; neighbours 10 Mg at 3.20–3.31 Å, 2 Nb at 3.28 Å
Mg ×2 at 0.5000 0.5000 0.8349; neighbours 12 Mg at 3.13–3.28 Å
Mg ×2 at 0.5000 0.0000 0.8364; neighbours 12 Mg at 3.15–3.28 Å
Mg ×4 at 0.0000 0.2451 0.5738; neighbours 2 Nb at 3.00–3.51 Å, 8 Mg at 3.13–3.36 Å, 2 Sr at 3.20–3.31 Å
Mg ×4 at 0.5000 0.2414 0.5843; neighbours 12 Mg at 3.06–3.37 Å
Mg ×8 at 0.2517 0.2588 0.4175; neighbours 10 Mg at 3.12–3.40 Å, 1 Nb at 3.13 Å, 1 Sr at 3.30 Å
Mg ×4 at 0.2667 0.5000 0.6582; neighbours 11 Mg at 3.06–3.37 Å, 1 Sr at 3.29 Å
Mg ×4 at 0.2337 0.0000 0.6789; neighbours 1 Nb at 3.10 Å, 11 Mg at 3.12–3.40 Å
Nb ×2 at 0.0000 0.0000 0.8519; neighbours 10 Mg at 3.00–3.51 Å, 2 Sr at 3.28 Å
Volume 378.9 Å³ per formula unit, formation energy 2.35 eV per formula unit